Crystal structure (calculated, ±0.03 eV per atom)

### Li2Mn3B3O9
Space group P1 (No. 1), 34 atoms in the conventional cell
Cell: a = 5.182 Å, b = 6.062 Å, c = 11.483 Å, α = 85.04 °, β = 79.28 °, γ = 88.28 °
Li ×1 at 0.8411 0.1369 0.4594; neighbours 4 O at 1.91–2.00 Å
Li ×1 at 0.1905 0.4551 0.8036; neighbours 4 O at 1.87–1.96 Å
Li ×1 at 0.1502 0.8538 0.5411; neighbours 4 O at 1.89–2.05 Å
Li ×1 at 0.5276 0.7903 0.1303; neighbours 4 O at 1.89–2.00 Å
Mn ×1 at 0.0214 0.0282 0.7906; neighbours 5 O at 2.03–2.23 Å
Mn ×1 at 0.6521 0.6248 0.8793; neighbours 5 O at 1.90–2.07 Å
Mn ×1 at 0.3040 0.3018 0.5502; neighbours 5 O at 2.07–2.27 Å
Mn ×1 at 0.6893 0.6868 0.4449; neighbours 5 O at 2.04–2.31 Å
Mn ×1 at 0.3481 0.3652 0.1179; neighbours 5 O at 2.04–2.24 Å
Mn ×1 at 0.9779 0.9700 0.2124; neighbours 5 O at 1.89–2.04 Å
B ×1 at 0.7487 0.4054 0.6635; neighbours 3 O at 1.37–1.39 Å
B ×1 at 0.0843 0.7430 0.9959; neighbours 3 O at 1.36–1.40 Å
B ×1 at 0.4104 0.0727 0.3268; neighbours 3 O at 1.36–1.40 Å
B ×1 at 0.5834 0.9066 0.6713; neighbours 3 O at 1.37–1.40 Å
B ×1 at 0.9159 0.2666 0.0070; neighbours 3 O at 1.34–1.40 Å
B ×1 at 0.2514 0.6159 0.3350; neighbours 3 O at 1.34–1.40 Å
O ×1 at 0.6820 0.3674 0.9860; neighbours 1 B at 1.39 Å, 2 Mn at 1.92–2.08 Å
O ×1 at 0.1070 0.2090 0.9188; neighbours 1 B at 1.34 Å, 1 Li at 1.91 Å, 1 Mn at 2.03 Å
O ×1 at 0.9950 0.3539 0.6878; neighbours 1 B at 1.38 Å, 1 Li at 1.96 Å, 2 Mn at 2.07–2.23 Å
O ×1 at 0.5524 0.4791 0.7489; neighbours 1 B at 1.37 Å, 1 Li at 1.87 Å, 1 Mn at 1.96 Å
O ×1 at 0.6966 0.3766 0.5513; neighbours 1 B at 1.39 Å, 1 Li at 1.92 Å, 2 Mn at 2.10–2.16 Å
O ×1 at 0.0171 0.7038 0.8874; neighbours 1 B at 1.40 Å, 1 Li at 1.96 Å, 2 Mn at 1.99–2.17 Å
O ×1 at 0.6644 0.0298 0.3429; neighbours 1 B at 1.38 Å, 1 Li at 1.92 Å, 2 Mn at 2.04–2.31 Å
O ×1 at 0.6451 0.8980 0.7856; neighbours 1 B at 1.40 Å, 2 Mn at 1.90–2.14 Å
O ×1 at 0.2148 0.1215 0.4186; neighbours 1 B at 1.36 Å, 2 Li at 1.91–2.05 Å, 1 Mn at 2.07 Å
O ×1 at 0.7798 0.8723 0.5768; neighbours 1 B at 1.37 Å, 2 Li at 1.89–2.00 Å, 1 Mn at 2.09 Å
O ×1 at 0.3508 0.0444 0.2153; neighbours 1 B at 1.40 Å, 1 Li at 2.00 Å, 2 Mn at 2.00–2.16 Å
O ×1 at 0.3347 0.9687 0.6542; neighbours 1 B at 1.38 Å, 1 Li at 1.93 Å, 2 Mn at 2.08–2.27 Å
O ×1 at 0.9560 0.2459 0.1250; neighbours 1 B at 1.40 Å, 2 Mn at 1.89–2.16 Å
O ×1 at 0.2945 0.6171 0.4511; neighbours 1 B at 1.39 Å, 1 Li at 1.90 Å, 2 Mn at 2.09–2.14 Å
O ×1 at 0.4356 0.5430 0.2485; neighbours 1 B at 1.34 Å, 1 Li at 1.94 Å, 1 Mn at 2.04 Å
O ×1 at 0.0122 0.7060 0.3127; neighbours 1 B at 1.40 Å, 2 Mn at 1.91–2.04 Å
O ×1 at 0.8944 0.8187 0.0822; neighbours 1 B at 1.36 Å, 1 Li at 1.89 Å, 1 Mn at 1.94 Å
O ×1 at 0.3369 0.6923 0.0114; neighbours 1 B at 1.38 Å, 1 Li at 1.97 Å, 2 Mn at 2.07–2.24 Å
Volume 176.6 Å³ per formula unit, formation energy -41.04 eV per formula unit

* * *

Crystal structures (±0.7 kcal/mol per atom)

### Li11Mn12B12O36
Space group P1 (No. 1), 71 atoms in the conventional cell
Cell: a = 9.246 Å, b = 9.540 Å, c = 9.674 Å, α = 65.17 °, β = 69.01 °, γ = 87.53 °
Li: neighbours 4 O at 1.86–2.06 Å
Mn: neighbours 5 O at 1.91–2.37 Å
B: neighbours 3 O at 1.35–1.43 Å
O: neighbours 1 B at 1.35–1.43 Å, 0 to 2 Li at 1.86–2.06 Å, 1 to 2 Mn at 1.91–2.37 Å
Volume 717.2 Å³ per formula unit, formation energy -4038 kcal/mol

### Li9Mn4B8O24
Space group P1 (No. 1), 45 atoms in the conventional cell
Cell: a = 5.145 Å, b = 8.485 Å, c = 9.523 Å, α = 89.01 °, β = 86.24 °, γ = 89.80 °
Li ×1 at 0.8084 0.3275 0.6228; neighbours 5 O at 1.90–2.48 Å
Li ×1 at 0.8209 0.0374 0.1227; neighbours 5 O at 2.01–2.10 Å
Li ×1 at 0.6884 0.8217 0.8770; neighbours 4 O at 1.93–2.11 Å
Li ×1 at 0.6698 0.5361 0.3764; neighbours 5 O at 1.94–2.16 Å
Li ×1 at 0.3185 0.4591 0.6186; neighbours 5 O at 2.00–2.08 Å
Li ×1 at 0.3224 0.2001 0.1241; neighbours 4 O at 1.88–2.14 Å
Li ×1 at 0.1788 0.9597 0.8757; neighbours 5 O at 2.00–2.21 Å
Li ×1 at 0.1909 0.6402 0.3788; neighbours 5 O at 1.92–2.11 Å
Li ×1 at 0.1276 0.9723 0.3773; neighbours 3 O at 1.86–2.08 Å
Mn ×1 at 0.9176 0.7082 0.1287; neighbours 6 O at 1.83–2.02 Å
Mn ×1 at 0.6061 0.2176 0.3732; neighbours 6 O at 1.90–2.32 Å
Mn ×1 at 0.4085 0.7859 0.6248; neighbours 6 O at 1.85–1.98 Å
Mn ×1 at 0.0866 0.2860 0.8689; neighbours 6 O at 1.85–2.01 Å
B ×1 at 0.8422 0.6981 0.6172; neighbours 3 O at 1.35–1.39 Å
B ×1 at 0.8264 0.3701 0.1276; neighbours 3 O at 1.36–1.38 Å
B ×1 at 0.6537 0.1932 0.8812; neighbours 3 O at 1.36–1.39 Å
B ×1 at 0.6817 0.8586 0.3634; neighbours 3 O at 1.33–1.40 Å
B ×1 at 0.3212 0.1325 0.6320; neighbours 3 O at 1.36–1.39 Å
B ×1 at 0.3514 0.7986 0.1191; neighbours 3 O at 1.36–1.39 Å
B ×1 at 0.1818 0.6285 0.8648; neighbours 3 O at 1.35–1.40 Å
B ×1 at 0.1534 0.3237 0.3850; neighbours 3 O at 1.35–1.40 Å
O ×1 at 0.9537 0.6778 0.9352; neighbours 1 B at 1.38 Å, 1 Mn at 1.86 Å, 1 Li at 1.93 Å
O ×1 at 0.8924 0.3513 0.4117; neighbours 1 B at 1.37 Å, 1 Mn at 1.92 Å, 2 Li at 1.98–2.03 Å
O ×1 at 0.8613 0.0944 0.9068; neighbours 1 B at 1.39 Å, 2 Li at 2.00–2.10 Å, 1 Mn at 2.01 Å
O ×1 at 0.7452 0.3409 0.8371; neighbours 1 B at 1.39 Å, 1 Mn at 1.86 Å, 1 Li at 2.05 Å
O ×1 at 0.8535 0.7347 0.3293; neighbours 1 B at 1.40 Å, 1 Mn at 1.93 Å, 2 Li at 1.97–1.99 Å
O ×1 at 0.7700 0.0040 0.3359; neighbours 1 B at 1.33 Å, 2 Li at 1.92–2.04 Å, 1 Mn at 2.02 Å
O ×1 at 0.7470 0.8457 0.6562; neighbours 1 B at 1.39 Å, 1 Mn at 1.86 Å, 1 Li at 2.11 Å
O ×1 at 0.6361 0.5991 0.5952; neighbours 1 B at 1.38 Å, 1 Mn at 1.98 Å, 3 Li at 2.02–2.48 Å
O ×1 at 0.7572 0.5188 0.1645; neighbours 1 B at 1.36 Å, 1 Mn at 1.83 Å, 1 Li at 2.05 Å
O ×1 at 0.6632 0.2482 0.1717; neighbours 1 B at 1.38 Å, 2 Li at 1.89–2.01 Å, 1 Mn at 1.94 Å
O ×1 at 0.5535 0.1819 0.5705; neighbours 1 B at 1.36 Å, 1 Mn at 1.90 Å, 1 Li at 1.90 Å
O ×1 at 0.6068 0.8368 0.0941; neighbours 1 B at 1.36 Å, 1 Mn at 1.97 Å, 2 Li at 2.06–2.09 Å
O ×1 at 0.3977 0.1557 0.9050; neighbours 1 B at 1.36 Å, 1 Mn at 1.99 Å, 2 Li at 2.04–2.14 Å
O ×1 at 0.4326 0.8231 0.4236; neighbours 1 B at 1.40 Å, 1 Mn at 1.93 Å, 2 Li at 2.06–2.08 Å
O ×1 at 0.3549 0.7496 0.8220; neighbours 1 B at 1.40 Å, 1 Mn at 1.90 Å, 2 Li at 1.93–2.05 Å
O ×1 at 0.2400 0.4794 0.8261; neighbours 1 B at 1.35 Å, 1 Mn at 1.85 Å, 1 Li at 2.00 Å
O ×1 at 0.3344 0.4342 0.4079; neighbours 1 B at 1.35 Å, 3 Li at 1.92–2.02 Å, 1 Mn at 2.32 Å
O ×1 at 0.2454 0.1770 0.3393; neighbours 1 B at 1.40 Å, 2 Li at 1.86–2.07 Å, 1 Mn at 1.94 Å
O ×1 at 0.2490 0.9789 0.6566; neighbours 1 B at 1.37 Å, 1 Mn at 1.85 Å, 1 Li at 2.10 Å
O ×1 at 0.1411 0.2479 0.6740; neighbours 1 B at 1.39 Å, 1 Mn at 1.89 Å, 2 Li at 1.93–2.06 Å
O ×1 at 0.2578 0.6501 0.1583; neighbours 1 B at 1.39 Å, 1 Mn at 1.85 Å, 1 Li at 2.11 Å
O ×1 at 0.1449 0.9014 0.1035; neighbours 1 B at 1.39 Å, 1 Mn at 2.02 Å, 2 Li at 2.02–2.21 Å
O ×1 at 0.0980 0.6621 0.5961; neighbours 1 B at 1.35 Å, 1 Mn at 1.95 Å, 2 Li at 2.08–2.10 Å
O ×1 at 0.0604 0.3315 0.0585; neighbours 1 B at 1.37 Å, 1 Mn at 1.85 Å, 1 Li at 1.88 Å
Volume 414.7 Å³ per formula unit, formation energy -2474 kcal/mol

### LiMn2B2O6
Space group P1 (No. 1), 44 atoms in the conventional cell
Cell: a = 5.701 Å, b = 8.907 Å, c = 9.543 Å, α = 81.63 °, β = 80.79 °, γ = 78.25 °
Li ×1 at 0.7050 0.4643 0.9680; neighbours 4 O at 1.81–2.03 Å
Li ×1 at 0.7919 0.5299 0.5414; neighbours 4 O at 1.87–1.95 Å
Li ×1 at 0.5534 0.0317 0.7888; neighbours 4 O at 1.88–1.95 Å
Li ×1 at 0.0579 0.0197 0.2838; neighbours 4 O at 1.88–2.12 Å
Mn ×1 at 0.7811 0.8223 0.9830; neighbours 5 O at 2.04–2.25 Å
Mn ×1 at 0.9998 0.6791 0.2573; neighbours 5 O at 1.91–2.16 Å
Mn ×1 at 0.7303 0.1723 0.5185; neighbours 5 O at 1.90–2.05 Å
Mn ×1 at 0.4651 0.6953 0.7900; neighbours 5 O at 1.88–2.08 Å
Mn ×1 at 0.4910 0.3075 0.2468; neighbours 5 O at 2.01–2.20 Å
Mn ×1 at 0.2613 0.7804 0.4919; neighbours 5 O at 2.06–2.26 Å
Mn ×1 at 0.0383 0.2928 0.7133; neighbours 5 O at 2.04–2.25 Å
Mn ×1 at 0.2398 0.2288 0.0085; neighbours 5 O at 1.90–1.99 Å
B ×1 at 0.9665 0.3631 0.2792; neighbours 3 O at 1.37–1.39 Å
B ×1 at 0.7241 0.8511 0.5268; neighbours 3 O at 1.38–1.39 Å
B ×1 at 0.7699 0.1618 0.9686; neighbours 3 O at 1.33–1.42 Å
B ×1 at 0.4947 0.3626 0.7576; neighbours 3 O at 1.36–1.40 Å
B ×1 at 0.5301 0.6296 0.2210; neighbours 3 O at 1.34–1.40 Å
B ×1 at 0.2358 0.8899 0.0221; neighbours 3 O at 1.35–1.39 Å
B ×1 at 0.2636 0.1128 0.4773; neighbours 3 O at 1.33–1.41 Å
B ×1 at 0.0033 0.6322 0.7442; neighbours 3 O at 1.34–1.41 Å
O ×1 at 0.9095 0.8396 0.4151; neighbours 1 B at 1.38 Å, 1 Li at 2.12 Å, 2 Mn at 2.16–2.18 Å
O ×1 at 0.7929 0.6556 0.8443; neighbours 1 B at 1.41 Å, 2 Mn at 1.97–2.11 Å, 1 Li at 2.03 Å
O ×1 at 0.9255 0.2712 0.9441; neighbours 1 B at 1.42 Å, 1 Li at 1.93 Å, 2 Mn at 1.93–2.19 Å
O ×1 at 0.9206 0.4868 0.3557; neighbours 1 B at 1.37 Å, 1 Li at 1.87 Å, 1 Mn at 1.93 Å
O ×1 at 0.6675 0.9751 0.6047; neighbours 1 B at 1.38 Å, 1 Li at 1.88 Å, 1 Mn at 1.91 Å
O ×1 at 0.8135 0.0410 0.8940; neighbours 1 B at 1.33 Å, 1 Li at 1.94 Å, 1 Mn at 2.04 Å
O ×1 at 0.8484 0.2384 0.3194; neighbours 1 B at 1.39 Å, 2 Mn at 1.96–2.20 Å, 1 Li at 2.11 Å
O ×1 at 0.6001 0.7297 0.5742; neighbours 1 B at 1.39 Å, 1 Li at 1.93 Å, 2 Mn at 2.08–2.14 Å
O ×1 at 0.6693 0.3498 0.6423; neighbours 1 B at 1.36 Å, 1 Li at 1.94 Å, 2 Mn at 2.05–2.25 Å
O ×1 at 0.4168 0.8694 0.9061; neighbours 1 B at 1.39 Å, 1 Li at 1.91 Å, 2 Mn at 1.98–2.25 Å
O ×1 at 0.6851 0.7361 0.2002; neighbours 1 B at 1.40 Å, 2 Mn at 1.91–2.13 Å
O ×1 at 0.4542 0.4800 0.8404; neighbours 1 B at 1.36 Å, 1 Mn at 1.92 Å, 1 Li at 1.99 Å
O ×1 at 0.5880 0.5059 0.1492; neighbours 1 B at 1.34 Å, 1 Li at 1.81 Å, 1 Mn at 2.01 Å
O ×1 at 0.3700 0.2400 0.8033; neighbours 1 B at 1.40 Å, 1 Li at 1.95 Å, 2 Mn at 1.98–2.14 Å
O ×1 at 0.5567 0.2022 0.0587; neighbours 1 B at 1.39 Å, 2 Mn at 1.90–2.09 Å
O ×1 at 0.3155 0.6572 0.3139; neighbours 1 B at 1.39 Å, 2 Mn at 1.93–2.10 Å
O ×1 at 0.4140 0.2225 0.4654; neighbours 1 B at 1.41 Å, 2 Mn at 1.90–2.12 Å
O ×1 at 0.1558 0.7395 0.7311; neighbours 1 B at 1.40 Å, 2 Mn at 1.88–2.26 Å
O ×1 at 0.1864 0.0177 0.0895; neighbours 1 B at 1.35 Å, 1 Li at 1.88 Å, 1 Mn at 1.99 Å
O ×1 at 0.3138 0.9962 0.3981; neighbours 1 B at 1.33 Å, 1 Li at 1.92 Å, 1 Mn at 2.06 Å
O ×1 at 0.0478 0.5216 0.6573; neighbours 1 B at 1.34 Å, 1 Li at 1.95 Å, 1 Mn at 2.04 Å
O ×1 at 0.1109 0.7697 0.0687; neighbours 1 B at 1.39 Å, 2 Mn at 1.93–2.11 Å
O ×1 at 0.1496 0.3530 0.1669; neighbours 1 B at 1.37 Å, 2 Mn at 1.94–2.14 Å
O ×1 at 0.0487 0.1434 0.5690; neighbours 1 B at 1.39 Å, 2 Mn at 1.91–2.04 Å
Volume 116.3 Å³ per formula unit, formation energy -603 kcal/mol